## Lowest-energy products of mixtures of solids, 0 K (calculated, from a machine-learned potential)

16 CuSe + 8 Sn → 2 Cu3Sn + SnSe + 5 Cu2SnSe3
Formation energies (eV): CuSe -0.4334; Sn 0.0000; Cu3Sn -0.3118; SnSe -0.9912; Cu2SnSe3 -2.3920.
ΔE = 2×(-0.3118) + 1×(-0.9912) + 5×(-2.3920) − 16×(-0.4334) − 8×(0.0000) ≈ -6.64 ± 1.5 eV

ZrSe2 + Pu → PuSe + ZrSe
Formation energies (eV): ZrSe2 -4.56; Pu 0.00; PuSe -3.83; ZrSe -3.19.
ΔE = 1×(-3.83) + 1×(-3.19) − 1×(-4.56) − 1×(0.00) = -2.46 ± 0.15 eV

---

2 CuSe + Ru ⟶ 2 Cu + RuSe2   -19 ± 4 kcal/mol
7 CrF3 + 7 Ga ⟶ 6 CrF2 + CrGa4 + 3 GaF3   -28 ± 16 kcal/mol
Fe2O3 + Sc2O3: no products of lower energy found

---

## JCu3MnSe4 (P-43m), J = Na, K and Rb (±0.03 eV/atom)

compound    a (Å)  volume per formula unit (Å³)  J–Se distance (Å)  energy of formation (eV/atom)
NaCu3MnSe4  5.817  196.9                         2.69               -0.478
KCu3MnSe4   6.008  216.9                         2.89               -0.443
RbCu3MnSe4  6.094  226.4                         2.98               -0.412